Relaxed crystal structures (calculated, ±5 kJ/mol per atom)

Cr3Ti2O12
Space group Pbcn (No. 60), 68 atoms in the conventional cell
Cell: a = 12.253 Å, b = 9.008 Å, c = 9.058 Å
Ti ×8; neighbours 6 O at 1.79–2.12 Å
Cr ×4; neighbours 4 O at 1.74 Å
Cr ×8; neighbours 4 O at 1.63–1.68 Å
O ×8; neighbours 1 Cr at 1.64 Å, 1 Ti at 2.03 Å
O ×8; neighbours 1 Cr at 1.74 Å, 1 Ti at 1.82 Å
O ×8; neighbours 1 Cr at 1.75 Å, 1 Ti at 1.79 Å
O ×8; neighbours 1 Cr at 1.63 Å, 1 Ti at 2.08 Å
O ×8; neighbours 1 Cr at 1.63 Å, 1 Ti at 2.12 Å
O ×8; neighbours 1 Cr at 1.68 Å, 1 Ti at 1.92 Å
Volume 249.9 Å³ per formula unit, formation energy -3530 kJ/mol

---

ZnH5C2PN4O3
Space group C2/c (No. 15), 128 atoms in the conventional cell
Cell: a = 14.253 Å, b = 10.519 Å, c = 10.296 Å, β = 115.36 °
Zn ×8; neighbours 3 O at 1.92–1.97 Å, 1 N at 1.96 Å
P ×8; neighbours 1 H at 1.39 Å, 3 O at 1.52–1.53 Å
H ×8; neighbours 1 N at 1.01 Å
H ×8; neighbours 1 P at 1.39 Å
H ×8; neighbours 1 N at 1.01 Å
H ×8; neighbours 1 N at 1.01 Å
H ×8; neighbours 1 N at 1.01 Å
C ×8; neighbours 2 N at 1.17–1.29 Å
C ×8; neighbours 3 N at 1.32–1.35 Å
N ×8; neighbours 2 C at 1.29–1.35 Å
N ×8; neighbours 2 H at 1.01 Å, 1 C at 1.34 Å
N ×8; neighbours 2 H at 1.01 Å, 1 C at 1.32 Å
N ×8; neighbours 1 C at 1.17 Å, 1 Zn at 1.96 Å
O ×8; neighbours 1 P at 1.52 Å, 1 Zn at 1.92 Å
O ×8; neighbours 1 P at 1.53 Å, 1 Zn at 1.97 Å
O ×8; neighbours 1 P at 1.52 Å, 1 Zn at 1.92 Å
Volume 174.3 Å³ per formula unit, formation energy -1133 kJ/mol

---

Fe3Sn2
Space group R-3m (No. 166), 30 atoms in the conventional cell
Cell: a = 5.297 Å, c = 19.751 Å
Fe ×18; neighbours 6 Fe at 2.56–2.74 Å, 5 Sn at 2.65–2.77 Å
Sn ×6; neighbours 9 Fe at 2.65–2.77 Å
Sn ×6; neighbours 6 Fe at 2.70 Å, 3 Sn at 3.06 Å
Volume 80.0 Å³ per formula unit, formation energy -3 kJ/mol